Relaxed crystal structures (calculated, from a machine-learned potential, ±3 kJ/mol per atom)

Na6LaTa3Si6O24
Space group P1 (No. 1), 40 atoms in the conventional cell
Cell: a = 8.982 Å, b = 8.993 Å, c = 9.034 Å, α = 60.44 °, β = 60.32 °, γ = 60.81 °
Na ×1 at 0.4939 0.0017 0.5259; neighbours 5 O at 2.40–2.68 Å
Na ×1 at 0.0004 0.4991 0.0120; neighbours 6 O at 2.43–2.56 Å
Na ×1 at 0.5707 0.8028 0.2350; neighbours 7 O at 2.26–2.99 Å
Na ×1 at 0.3722 0.2613 0.7543; neighbours 7 O at 2.34–2.73 Å
Na ×1 at 0.1398 0.2331 0.3754; neighbours 7 O at 2.27–2.89 Å
Na ×1 at 0.9054 0.7355 0.6072; neighbours 7 O at 2.29–2.82 Å
La ×1 at 0.1236 0.0567 0.1475; neighbours 6 O at 2.29–2.53 Å
Ta ×1 at 0.6416 0.5541 0.6542; neighbours 6 O at 1.89–2.02 Å
Ta ×1 at 0.8616 0.9362 0.8514; neighbours 6 O at 1.92–2.06 Å
Ta ×1 at 0.3626 0.4394 0.3399; neighbours 6 O at 1.92–2.07 Å
Si ×1 at 0.9516 0.7207 0.2580; neighbours 4 O at 1.59–1.65 Å
Si ×1 at 0.0389 0.2733 0.7270; neighbours 4 O at 1.59–1.66 Å
Si ×1 at 0.5506 0.7619 0.9360; neighbours 4 O at 1.59–1.68 Å
Si ×1 at 0.2529 0.7493 0.5493; neighbours 4 O at 1.60–1.66 Å
Si ×1 at 0.4747 0.2506 0.0446; neighbours 4 O at 1.59–1.65 Å
Si ×1 at 0.7368 0.2417 0.4792; neighbours 4 O at 1.59–1.65 Å
O ×1 at 0.4146 0.7133 0.6074; neighbours 1 Si at 1.62 Å, 1 Ta at 1.95 Å, 2 Na at 2.68–2.77 Å
O ×1 at 0.7295 0.7561 0.9492; neighbours 1 Si at 1.64 Å, 1 Ta at 2.06 Å, 3 Na at 2.39–2.74 Å
O ×1 at 0.5678 0.2673 0.4363; neighbours 1 Si at 1.63 Å, 1 Ta at 2.01 Å, 2 Na at 2.43–2.51 Å
O ×1 at 0.2905 0.2699 0.0406; neighbours 1 Si at 1.59 Å, 3 Na at 2.34–2.55 Å, 1 La at 2.53 Å
O ×1 at 0.1374 0.5498 0.2846; neighbours 1 Si at 1.65 Å, 1 Ta at 1.97 Å, 1 Na at 2.54 Å
O ×1 at 0.9456 0.8748 0.3024; neighbours 1 Si at 1.59 Å, 1 La at 2.29 Å, 1 Na at 2.31 Å
O ×1 at 0.8908 0.4528 0.6483; neighbours 1 Si at 1.61 Å, 1 Ta at 1.95 Å, 1 Na at 2.44 Å
O ×1 at 0.9866 0.1013 0.7651; neighbours 1 Si at 1.66 Å, 1 Ta at 1.92 Å, 1 Na at 2.89 Å
O ×1 at 0.6125 0.7328 0.7468; neighbours 1 Si at 1.63 Å, 1 Ta at 2.01 Å, 2 Na at 2.29–2.41 Å
O ×1 at 0.0672 0.7628 0.7213; neighbours 1 Si at 1.62 Å, 1 Ta at 2.02 Å, 2 Na at 2.30–2.56 Å
O ×1 at 0.4431 0.2481 0.2399; neighbours 1 Si at 1.63 Å, 1 Ta at 1.99 Å, 2 Na at 2.42–2.51 Å
O ×1 at 0.9084 0.2747 0.3053; neighbours 1 Si at 1.59 Å, 2 Na at 2.27–2.44 Å, 1 La at 2.44 Å
O ×1 at 0.4813 0.5998 0.1256; neighbours 1 Si at 1.68 Å, 1 Ta at 1.92 Å, 1 Na at 2.99 Å
O ×1 at 0.2530 0.9284 0.3763; neighbours 1 Si at 1.60 Å, 1 La at 2.38 Å, 2 Na at 2.39–2.41 Å
O ×1 at 0.5461 0.4196 0.8977; neighbours 1 Si at 1.61 Å, 1 Ta at 1.89 Å
O ×1 at 0.7856 0.0459 0.6371; neighbours 1 Si at 1.65 Å, 1 Ta at 1.99 Å, 1 Na at 2.56 Å
O ×1 at 0.3939 0.9500 0.9338; neighbours 1 Si at 1.59 Å, 1 La at 2.34 Å, 1 Na at 2.41 Å
O ×1 at 0.2859 0.5826 0.4927; neighbours 1 Si at 1.66 Å, 1 Ta at 2.00 Å, 2 Na at 2.73–2.82 Å
O ×1 at 0.6401 0.0682 0.0018; neighbours 1 Si at 1.65 Å, 1 Ta at 1.96 Å, 1 Na at 2.39 Å
O ×1 at 0.6459 0.3814 0.5875; neighbours 1 Si at 1.62 Å, 1 Ta at 1.90 Å, 1 Na at 2.61 Å
O ×1 at 0.7604 0.6805 0.3910; neighbours 1 Si at 1.63 Å, 1 Ta at 2.02 Å, 1 Na at 2.26 Å
O ×1 at 0.9534 0.7767 0.0551; neighbours 1 Si at 1.64 Å, 1 Ta at 1.97 Å, 2 Na at 2.52–2.93 Å
O ×1 at 0.2341 0.2626 0.5651; neighbours 1 Si at 1.63 Å, 1 Ta at 2.07 Å, 3 Na at 2.40–2.55 Å
O ×1 at 0.0489 0.2834 0.8921; neighbours 1 Si at 1.59 Å, 1 La at 2.34 Å, 2 Na at 2.43–2.47 Å
Volume 522.1 Å³ per formula unit, formation energy -11493 kJ/mol

Na4LaTaSi3O12
Space group R3c (No. 161), 126 atoms in the conventional cell
Cell: a = 9.454 Å, c = 21.145 Å
Na ×18 at 0.6323 0.0008 0.2476; neighbours 7 O at 2.20–3.00 Å
Na ×6 at 0.3333 0.6667 0.1584; neighbours 6 O at 2.44–2.47 Å
La ×6 at 0.3333 0.6667 0.0033; neighbours 9 O at 2.26–3.41 Å
Ta ×6 at 0.3333 0.6667 0.3131; neighbours 6 O at 1.99–2.04 Å
Si ×18 at 0.3015 0.9843 0.2516; neighbours 4 O at 1.57–1.72 Å
O ×18 at 0.5634 0.6550 0.9850; neighbours 1 Si at 1.57 Å, 1 Na at 2.20 Å, 1 La at 2.26 Å
O ×18 at 0.1435 0.6402 0.3630; neighbours 1 Si at 1.72 Å, 1 Ta at 1.99 Å, 2 Na at 2.78–3.00 Å, 1 La at 3.41 Å
O ×18 at 0.3214 0.4695 0.0789; neighbours 1 Si at 1.59 Å, 3 Na at 2.34–2.88 Å, 1 La at 2.42 Å
O ×18 at 0.3019 0.8094 0.2489; neighbours 1 Si at 1.66 Å, 1 Ta at 2.04 Å, 3 Na at 2.44–2.72 Å
Volume 272.8 Å³ per formula unit, formation energy -5855 kJ/mol

NaSr2LaTi4O12
Space group P1 (No. 1), 60 atoms in the conventional cell
Cell: a = 5.480 Å, b = 5.484 Å, c = 23.224 Å, α = 90.06 °, β = 90.01 °, γ = 90.08 °
Na ×1 at 0.5153 0.4972 0.6685; neighbours 12 O at 2.44–3.04 Å
Na ×1 at 0.0201 0.0007 0.5026; neighbours 12 O at 2.43–3.04 Å
Na ×1 at 0.5232 0.5012 0.3366; neighbours 11 O at 2.49–3.01 Å
Sr ×1 at 0.0085 0.0005 0.1678; neighbours 12 O at 2.57–2.96 Å
Sr ×1 at 0.5031 0.4992 0.0010; neighbours 12 O at 2.60–2.88 Å
Sr ×1 at 0.5095 0.5038 0.1694; neighbours 12 O at 2.57–2.99 Å
Sr ×1 at 0.9993 0.9979 0.8343; neighbours 12 O at 2.54–3.03 Å
Sr ×1 at 0.0030 1.0000 0.0009; neighbours 12 O at 2.59–2.89 Å
Sr ×1 at 0.5014 0.4970 0.8333; neighbours 12 O at 2.56–3.01 Å
La ×1 at 0.0070 0.9938 0.6667; neighbours 12 O at 2.45–3.03 Å
La ×1 at 0.5139 0.4982 0.5016; neighbours 12 O at 2.45–3.04 Å
La ×1 at 0.0157 0.9996 0.3361; neighbours 12 O at 2.46–3.03 Å
Ti ×1 at 0.5143 0.9992 0.4187; neighbours 6 O at 1.88–2.05 Å
Ti ×1 at 0.5144 0.9995 0.5841; neighbours 6 O at 1.87–2.06 Å
Ti ×1 at 0.0122 0.5058 0.2535; neighbours 6 O at 1.85–2.04 Å
Ti ×1 at 0.0165 0.5010 0.4189; neighbours 6 O at 1.87–2.06 Å
Ti ×1 at 0.0123 0.4956 0.5838; neighbours 6 O at 1.87–2.06 Å
Ti ×1 at 0.5095 0.0022 0.0859; neighbours 6 O at 1.88–2.03 Å
Ti ×1 at 0.5130 0.0032 0.2540; neighbours 6 O at 1.85–2.04 Å
Ti ×1 at 0.0057 0.4981 0.9179; neighbours 6 O at 1.89–2.03 Å
Ti ×1 at 0.0090 0.4993 0.0858; neighbours 6 O at 1.89–2.02 Å
Ti ×1 at 0.5073 0.9891 0.7498; neighbours 6 O at 1.85–2.06 Å
Ti ×1 at 0.5049 0.9972 0.9178; neighbours 6 O at 1.89–2.03 Å
Ti ×1 at 0.0100 0.4923 0.7493; neighbours 6 O at 1.86–2.05 Å
O ×1 at 0.9899 0.5461 0.6643; neighbours 2 Ti at 1.89–2.00 Å, 2 La at 2.46–3.03 Å, 2 Na at 2.62–2.89 Å
O ×1 at 0.2718 0.7201 0.5735; neighbours 2 Ti at 1.89–2.04 Å, 2 La at 2.46–3.01 Å, 2 Na at 2.64–2.85 Å
O ×1 at 0.7717 0.7802 0.5737; neighbours 2 Ti at 1.87–2.06 Å, 2 Na at 2.46–3.04 Å, 2 La at 2.68–2.77 Å
O ×1 at 0.4908 0.0510 0.4990; neighbours 2 Ti at 1.89–2.00 Å, 2 La at 2.46–3.04 Å, 2 Na at 2.60–2.91 Å
O ×1 at 0.4955 0.9572 0.6643; neighbours 2 Ti at 1.88–1.99 Å, 2 Na at 2.53–2.96 Å, 2 La at 2.69–2.81 Å
O ×1 at 0.7707 0.2213 0.4075; neighbours 2 Ti at 1.88–2.06 Å, 2 La at 2.46–3.01 Å, 2 Na at 2.63–2.87 Å
O ×1 at 0.2115 0.2197 0.5894; neighbours 2 Ti at 1.87–2.06 Å, 2 La at 2.45–3.04 Å, 2 Na at 2.57–2.91 Å
O ×1 at 0.2707 0.2787 0.4086; neighbours 2 Ti at 1.87–2.05 Å, 2 Na at 2.49–3.00 Å, 2 La at 2.67–2.81 Å
O ×1 at 0.7118 0.2810 0.5890; neighbours 2 Ti at 1.89–2.03 Å, 2 Na at 2.44–3.04 Å, 2 La at 2.59–2.89 Å
O ×1 at 0.9927 0.5482 0.3339; neighbours 2 Ti at 1.88–2.00 Å, 2 La at 2.48–3.01 Å, 2 Na at 2.59–2.92 Å
O ×1 at 0.9874 0.4512 0.4991; neighbours 2 Ti at 1.89–1.99 Å, 2 Na at 2.48–3.02 Å, 2 La at 2.61–2.90 Å
O ×1 at 0.2538 0.7384 0.2436; neighbours 2 Ti at 1.85–2.04 Å, 2 Sr at 2.57–2.64 Å, 1 La at 2.89 Å, 1 Na at 2.92 Å
O ×1 at 0.7140 0.7223 0.4238; neighbours 2 Ti at 1.88–2.06 Å, 2 La at 2.45–3.03 Å, 2 Na at 2.58–2.91 Å
O ×1 at 0.7643 0.7709 0.2453; neighbours 2 Ti at 1.89–2.00 Å, 2 Sr at 2.57–2.68 Å, 1 La at 2.81 Å, 1 Na at 2.90 Å
O ×1 at 0.2144 0.7780 0.4247; neighbours 2 Ti at 1.87–2.05 Å, 1 Na at 2.43 Å, 2 La at 2.63–2.87 Å
O ×1 at 0.4960 0.0328 0.1670; neighbours 2 Ti at 1.89–2.03 Å, 4 Sr at 2.58–2.90 Å
O ×1 at 0.4827 0.9537 0.3339; neighbours 2 Ti at 1.88–1.99 Å, 2 Na at 2.49–3.01 Å, 2 La at 2.57–2.93 Å
O ×1 at 0.7466 0.2489 0.0778; neighbours 2 Ti at 1.88–2.00 Å, 4 Sr at 2.62–2.88 Å
O ×1 at 0.2203 0.2274 0.2567; neighbours 2 Ti at 1.91–2.02 Å, 1 La at 2.49 Å, 2 Sr at 2.67–2.99 Å, 1 Na at 2.90 Å
O ×1 at 0.2461 0.2516 0.0783; neighbours 2 Ti at 1.89–2.00 Å, 4 Sr at 2.63–2.91 Å
O ×1 at 0.7316 0.2609 0.2586; neighbours 2 Ti at 1.85–2.04 Å, 1 Na at 2.51 Å, 2 Sr at 2.75–2.96 Å, 1 La at 2.78 Å
O ×1 at 0.9947 0.5275 0.9990; neighbours 2 Ti at 1.89–2.02 Å, 4 Sr at 2.59–2.89 Å
O ×1 at 0.9906 0.4689 0.1669; neighbours 2 Ti at 1.89–2.02 Å, 4 Sr at 2.57–2.92 Å
O ×1 at 0.2494 0.7460 0.9107; neighbours 2 Ti at 1.91–1.97 Å, 4 Sr at 2.64–2.86 Å
O ×1 at 0.7430 0.7487 0.0877; neighbours 2 Ti at 1.89–2.00 Å, 4 Sr at 2.65–2.83 Å
O ×1 at 0.7488 0.7548 0.9104; neighbours 2 Ti at 1.89–2.00 Å, 4 Sr at 2.61–2.86 Å
O ×1 at 0.2436 0.7516 0.0879; neighbours 2 Ti at 1.89–2.00 Å, 4 Sr at 2.64–2.83 Å
O ×1 at 0.4926 0.0307 0.8310; neighbours 2 Ti at 1.90–2.03 Å, 4 Sr at 2.56–2.93 Å
O ×1 at 0.4954 0.9740 0.9990; neighbours 2 Ti at 1.89–2.03 Å, 4 Sr at 2.60–2.88 Å
O ×1 at 0.7742 0.2236 0.7413; neighbours 2 Ti at 1.96 Å, 1 La at 2.49 Å, 1 Na at 2.67 Å, 2 Sr at 2.78–3.01 Å
O ×1 at 0.2394 0.2456 0.9202; neighbours 2 Ti at 1.89–1.99 Å, 4 Sr at 2.65–2.84 Å
O ×1 at 0.2637 0.2718 0.7400; neighbours 2 Ti at 1.86–2.06 Å, 1 Na at 2.49 Å, 1 La at 2.68 Å, 2 Sr at 2.81–3.03 Å
O ×1 at 0.7395 0.2560 0.9192; neighbours 2 Ti at 1.91–1.97 Å, 4 Sr at 2.66–2.81 Å
O ×1 at 0.0004 0.4725 0.8308; neighbours 2 Ti at 1.90–2.03 Å, 4 Sr at 2.60–2.88 Å
O ×1 at 0.7264 0.7342 0.7539; neighbours 2 Ti at 1.85–2.05 Å, 2 Sr at 2.57–2.79 Å, 1 Na at 2.64 Å, 1 La at 2.92 Å
O ×1 at 0.2152 0.7826 0.7518; neighbours 2 Ti at 1.95 Å, 2 Sr at 2.54–2.92 Å, 1 La at 2.56 Å, 1 Na at 2.98 Å
Volume 232.6 Å³ per formula unit, formation energy -6550 kJ/mol

Na3Sr4La3Ti10O30
Space group P1 (No. 1), 50 atoms in the conventional cell
Cell: a = 5.474 Å, b = 5.479 Å, c = 19.683 Å, α = 97.99 °, β = 97.94 °, γ = 90.11 °
Na ×1 at 0.1445 0.6534 0.2994; neighbours 12 O at 2.44–3.05 Å
Na ×1 at 0.7517 0.2812 0.4991; neighbours 10 O at 2.46–3.03 Å
Na ×1 at 0.3449 0.8471 0.6986; neighbours 12 O at 2.44–3.03 Å
Sr ×1 at 0.0464 0.5370 0.1007; neighbours 12 O at 2.56–3.06 Å
Sr ×1 at 0.5490 0.0373 0.0991; neighbours 12 O at 2.56–3.06 Å
Sr ×1 at 0.4455 0.9343 0.8981; neighbours 12 O at 2.54–3.02 Å
Sr ×1 at 0.9500 0.4368 0.8999; neighbours 12 O at 2.56–3.02 Å
La ×1 at 0.6535 0.1489 0.3004; neighbours 12 O at 2.42–3.04 Å
La ×1 at 0.2422 0.7850 0.4994; neighbours 12 O at 2.49–3.20 Å
La ×1 at 0.8525 0.3437 0.6985; neighbours 12 O at 2.40–3.02 Å
Ti ×1 at 0.0948 0.0877 0.2003; neighbours 6 O at 1.85–2.05 Å
Ti ×1 at 0.6943 0.7172 0.3996; neighbours 6 O at 1.86–2.06 Å
Ti ×1 at 0.5938 0.5891 0.2015; neighbours 6 O at 1.86–2.04 Å
Ti ×1 at 0.3009 0.3201 0.5981; neighbours 6 O at 1.86–2.07 Å
Ti ×1 at 0.2012 0.2216 0.3999; neighbours 6 O at 1.86–2.06 Å
Ti ×1 at 0.7916 0.8149 0.5980; neighbours 6 O at 1.86–2.06 Å
Ti ×1 at 0.3931 0.3846 0.7975; neighbours 6 O at 1.85–2.04 Å
Ti ×1 at 0.9968 0.9835 0.9986; neighbours 6 O at 1.87–2.01 Å
Ti ×1 at 0.8934 0.8851 0.7961; neighbours 6 O at 1.86–2.04 Å
Ti ×1 at 0.4981 0.4839 0.9990; neighbours 6 O at 1.87–2.01 Å
O ×1 at 0.7535 0.2528 0.0057; neighbours 2 Ti at 1.89–1.99 Å, 4 Sr at 2.62–2.89 Å
O ×1 at 0.5182 0.5461 0.1017; neighbours 2 Ti at 1.93–1.99 Å, 4 Sr at 2.58–2.89 Å
O ×1 at 0.1051 0.1443 0.3021; neighbours 2 Ti at 1.91–1.98 Å, 2 La at 2.47–3.01 Å, 2 Na at 2.69–2.81 Å
O ×1 at 0.8221 0.3235 0.1968; neighbours 2 Ti at 1.92–1.98 Å, 2 Sr at 2.60–2.77 Å, 1 La at 2.64 Å, 1 Na at 2.91 Å
O ×1 at 0.7563 0.7531 0.0085; neighbours 2 Ti at 1.87–2.01 Å, 4 Sr at 2.59–2.88 Å
O ×1 at 0.8661 0.8325 0.1928; neighbours 2 Ti at 1.85–2.04 Å, 2 Sr at 2.56–2.71 Å, 1 Na at 2.72 Å, 1 La at 2.92 Å
O ×1 at 0.6951 0.7332 0.5006; neighbours 2 Ti at 1.91–1.98 Å, 2 Na at 2.49–3.02 Å, 2 La at 2.49–3.01 Å
O ×1 at 0.4182 0.9140 0.3920; neighbours 2 Ti at 1.86–2.06 Å, 1 Na at 2.47 Å, 2 La at 2.62–2.80 Å
O ×1 at 0.4780 0.4115 0.3898; neighbours 2 Ti at 1.88–2.02 Å, 2 La at 2.42–3.17 Å, 2 Na at 2.63–2.83 Å
O ×1 at 0.3413 0.3775 0.2129; neighbours 2 Ti at 1.86–2.05 Å, 1 Na at 2.48 Å, 1 La at 2.69 Å, 2 Sr at 2.79–3.06 Å
O ×1 at 0.3842 0.8857 0.2083; neighbours 2 Ti at 1.94–1.99 Å, 1 La at 2.46 Å, 2 Sr at 2.67–3.06 Å, 1 Na at 2.80 Å
O ×1 at 0.0841 0.0619 0.1017; neighbours 2 Ti at 1.92–2.01 Å, 4 Sr at 2.56–2.93 Å
O ×1 at 0.3035 0.3413 0.6990; neighbours 2 Ti at 1.91–1.97 Å, 2 La at 2.47–3.01 Å, 2 Na at 2.72–2.78 Å
O ×1 at 0.1283 0.6280 0.8045; neighbours 2 Ti at 1.92–1.98 Å, 2 Sr at 2.58–2.73 Å, 1 La at 2.70 Å, 1 Na at 2.93 Å
O ×1 at 0.0790 0.5740 0.5907; neighbours 2 Ti at 1.86–2.06 Å, 2 La at 2.53–3.02 Å, 2 Na at 2.67–2.71 Å
O ×1 at 0.9278 0.9835 0.4131; neighbours 2 Ti at 1.90–2.05 Å, 2 Na at 2.48–3.05 Å, 2 La at 2.60–2.76 Å
O ×1 at 0.0159 0.0703 0.5880; neighbours 2 Ti at 1.91–2.04 Å, 2 Na at 2.52–3.02 Å, 2 La at 2.62–2.72 Å
O ×1 at 0.9883 0.4840 0.4105; neighbours 2 Ti at 1.86–2.06 Å, 2 La at 2.50–3.04 Å, 2 Na at 2.67–2.73 Å
O ×1 at 0.7001 0.6627 0.3018; neighbours 2 Ti at 1.91–1.97 Å, 2 Na at 2.44–3.04 Å, 2 La at 2.68–2.82 Å
O ×1 at 0.9174 0.9445 0.8997; neighbours 2 Ti at 1.92–2.01 Å, 4 Sr at 2.58–2.90 Å
O ×1 at 0.6755 0.1755 0.7926; neighbours 2 Ti at 1.93–1.99 Å, 1 La at 2.49 Å, 2 Sr at 2.65–3.02 Å, 1 Na at 2.84 Å
O ×1 at 0.5884 0.5229 0.6116; neighbours 2 Ti at 1.89–2.02 Å, 2 La at 2.40–3.20 Å, 2 Na at 2.68–2.77 Å
O ×1 at 0.6308 0.6625 0.7883; neighbours 2 Ti at 1.86–2.04 Å, 1 Na at 2.52 Å, 1 La at 2.72 Å, 2 Sr at 2.76–3.02 Å
O ×1 at 0.5280 0.0227 0.6092; neighbours 2 Ti at 1.86–2.07 Å, 1 Na at 2.45 Å, 2 La at 2.66–2.76 Å
O ×1 at 0.3048 0.2444 0.5006; neighbours 2 Ti at 1.91–1.97 Å, 2 Na at 2.46–3.03 Å, 2 La at 2.54–2.98 Å
O ×1 at 0.1726 0.1410 0.8086; neighbours 2 Ti at 1.85–2.04 Å, 2 Sr at 2.54–2.67 Å, 1 Na at 2.79 Å, 1 La at 2.94 Å
O ×1 at 0.2481 0.2456 0.9927; neighbours 2 Ti at 1.87–2.01 Å, 4 Sr at 2.61–2.85 Å
O ×1 at 0.8994 0.8608 0.6993; neighbours 2 Ti at 1.90–1.98 Å, 2 Na at 2.44–3.03 Å, 2 La at 2.66–2.84 Å
O ×1 at 0.4834 0.4599 0.8997; neighbours 2 Ti at 1.93–1.99 Å, 4 Sr at 2.56–2.92 Å
O ×1 at 0.2487 0.7480 0.9956; neighbours 2 Ti at 1.89–1.99 Å, 4 Sr at 2.64–2.85 Å
Volume 578.9 Å³ per formula unit, formation energy -16298 kJ/mol

Na2SrLa2Ti5O15
Space group C2 (No. 5), 100 atoms in the conventional cell
Cell: a = 38.840 Å, b = 5.466 Å, c = 5.467 Å, β = 97.98 °
Na ×4 at 0.6001 0.3459 0.0704; neighbours 11 O at 2.49–3.04 Å
Na ×4 at 0.7007 0.8531 0.6892; neighbours 11 O at 2.41–3.02 Å
Sr ×2 at 0.0000 0.3516 0.5000; neighbours 12 O at 2.51–2.94 Å
Sr ×2 at 0.0000 0.8511 0.0000; neighbours 12 O at 2.52–3.00 Å
La ×4 at 0.7998 0.8496 0.8094; neighbours 12 O at 2.41–3.07 Å
La ×4 at 0.8993 0.3519 0.4274; neighbours 12 O at 2.46–3.10 Å
Ti ×4 at 0.8496 0.8532 0.3687; neighbours 6 O at 1.86–2.05 Å
Ti ×4 at 0.9493 0.3448 0.9662; neighbours 6 O at 1.85–2.04 Å
Ti ×4 at 0.5507 0.3506 0.5361; neighbours 6 O at 1.88–2.01 Å
Ti ×4 at 0.6503 0.8495 0.1293; neighbours 6 O at 1.86–2.06 Å
Ti ×4 at 0.7495 0.3578 0.7481; neighbours 6 O at 1.90–2.01 Å
O ×4 at 0.5466 0.6225 0.3191; neighbours 2 Ti at 1.89–2.00 Å, 2 Sr at 2.51–2.76 Å, 1 La at 2.67 Å, 1 Na at 3.04 Å
O ×2 at 0.5000 0.8909 0.0000; neighbours 2 Ti at 1.97 Å, 4 Sr at 2.52–2.95 Å
O ×4 at 0.6449 0.0709 0.8686; neighbours 2 Ti at 1.86–2.05 Å, 2 La at 2.50–3.00 Å, 2 Na at 2.65–2.77 Å
O ×4 at 0.5459 0.5883 0.8096; neighbours 2 Ti at 1.85–2.01 Å, 2 Sr at 2.54–2.70 Å, 1 Na at 2.72 Å, 1 La at 3.01 Å
O ×4 at 0.6006 0.4030 0.6101; neighbours 2 Ti at 1.94 Å, 2 La at 2.46–3.02 Å, 2 Na at 2.54–2.96 Å
O ×4 at 0.7553 0.0655 0.5346; neighbours 2 Ti at 1.91–2.01 Å, 2 La at 2.43–3.07 Å, 2 Na at 2.66–2.73 Å
O ×4 at 0.6450 0.1259 0.3698; neighbours 2 Ti at 1.88–2.03 Å, 2 Na at 2.53–2.98 Å, 2 La at 2.64–2.76 Å
O ×4 at 0.7998 0.7939 0.2960; neighbours 2 Ti at 1.93–1.95 Å, 1 Na at 2.41 Å, 2 La at 2.68–2.82 Å
O ×4 at 0.7002 0.9014 0.2023; neighbours 2 Ti at 1.94 Å, 2 La at 2.45–3.02 Å, 2 Na at 2.67–2.82 Å
O ×4 at 0.7553 0.1220 0.0334; neighbours 2 Ti at 1.90–2.01 Å, 2 Na at 2.47–3.02 Å, 2 La at 2.70–2.72 Å
O ×4 at 0.8445 0.0725 0.0670; neighbours 2 Ti at 1.88–2.03 Å, 2 La at 2.41–3.10 Å, 2 Na at 2.68–2.80 Å
O ×4 at 0.8994 0.2991 0.8904; neighbours 2 Ti at 1.94 Å, 2 Na at 2.49–3.00 Å, 2 La at 2.55–2.95 Å
O ×4 at 0.9445 0.6143 0.7062; neighbours 2 Ti at 1.88–2.04 Å, 1 Na at 2.58 Å, 1 La at 2.59 Å, 2 Sr at 2.82–2.94 Å
O ×4 at 0.8442 0.1233 0.5673; neighbours 2 Ti at 1.86–2.06 Å, 1 Na at 2.43 Å, 2 La at 2.68–2.76 Å
O ×2 at 0.5000 0.3136 0.5000; neighbours 2 Ti at 1.96 Å, 4 Sr at 2.53–2.94 Å
O ×4 at 0.9447 0.5772 0.2178; neighbours 2 Ti at 1.90–2.00 Å, 1 La at 2.55 Å, 1 Na at 2.63 Å, 2 Sr at 2.76–3.00 Å
Volume 287.4 Å³ per formula unit, formation energy -8068 kJ/mol

Na9Sr2La9Ti20O60
Space group P1 (No. 1), 100 atoms in the conventional cell
Cell: a = 5.446 Å, b = 5.456 Å, c = 44.623 Å, α = 90.16 °, β = 93.33 °, γ = 119.94 °
Na: neighbours 11 to 12 O at 2.42–3.04 Å
Sr: neighbours 12 O at 2.51–3.07 Å
La: neighbours 12 O at 2.42–3.06 Å
Ti: neighbours 6 O at 1.83–2.09 Å
O: neighbours 2 Ti at 1.83–2.09 Å, 0 to 3 Sr at 2.51–3.07 Å, 0 to 2 Na at 2.42–3.04 Å, 0 to 2 La at 2.42–3.06 Å
Volume 1146.2 Å³ per formula unit, formation energy -32116 kJ/mol

Na3Sr14La3Ti20O60
Space group P1 (No. 1), 100 atoms in the conventional cell
Cell: a = 5.490 Å, b = 5.491 Å, c = 38.825 Å, α = 89.98 °, β = 89.96 °, γ = 89.84 °
Na: neighbours 11 to 12 O at 2.43–3.05 Å
Sr: neighbours 12 O at 2.51–3.13 Å
La: neighbours 12 O at 2.43–3.07 Å
Ti: neighbours 6 O at 1.84–2.07 Å
O: neighbours 2 Ti at 1.84–2.07 Å, 0 to 2 La at 2.43–3.07 Å, 0 to 2 Na at 2.43–3.05 Å, 0 to 4 Sr at 2.51–3.13 Å
Volume 1170.2 Å³ per formula unit, formation energy -33080 kJ/mol

NaSr8LaTi10O30
Space group P4/mmm (No. 123), 50 atoms in the conventional cell
Cell: a = 5.491 Å, c = 19.412 Å
Na ×1 at 0.0000 0.0000 0.0000; neighbours 12 O at 2.75–2.76 Å
Sr ×2 at 0.0000 0.0000 0.1984; neighbours 12 O at 2.75–2.77 Å
Sr ×2 at 0.5000 0.5000 0.2000; neighbours 12 O at 2.73 Å
Sr ×2 at 0.5000 0.5000 0.3998; neighbours 12 O at 2.75 Å
Sr ×2 at 0.0000 0.0000 0.3997; neighbours 12 O at 2.75 Å
La ×1 at 0.5000 0.5000 0.0000; neighbours 12 O at 2.69–2.75 Å
Ti ×2 at 0.0000 0.5000 0.5000; neighbours 6 O at 1.94 Å
Ti ×4 at 0.0000 0.5000 0.2995; neighbours 6 O at 1.94 Å
Ti ×4 at 0.0000 0.5000 0.9010; neighbours 6 O at 1.92–1.95 Å
O ×4 at 0.0000 0.5000 0.3998; neighbours 2 Ti at 1.95 Å, 4 Sr at 2.75 Å
O ×4 at 0.0000 0.5000 0.8007; neighbours 2 Ti at 1.95 Å, 4 Sr at 2.75 Å
O ×8 at 0.2499 0.7501 0.2995; neighbours 2 Ti at 1.94 Å, 4 Sr at 2.74–2.76 Å
O ×4 at 0.2500 0.7500 0.5000; neighbours 2 Ti at 1.94 Å, 4 Sr at 2.75 Å
O ×8 at 0.2559 0.7441 0.9013; neighbours 2 Ti at 1.94 Å, 1 La at 2.69 Å, 2 Sr at 2.73–2.77 Å, 1 Na at 2.76 Å
O ×2 at 0.5000 0.0000 0.0000; neighbours 2 Ti at 1.92 Å, 2 La at 2.75 Å, 2 Na at 2.75 Å
Volume 585.3 Å³ per formula unit, formation energy -16602 kJ/mol